## Relaxed crystal structures (calculated, from a machine-learned potential, ±0.03 eV/atom)

Li4Mn3Ti2Sb3O16
Space group Cm (No. 8), 56 atoms in the conventional cell
Cell: a = 10.766 Å, b = 6.046 Å, c = 9.687 Å, β = 90.95 °
Li ×2; neighbours 4 O at 1.97–2.10 Å
Li ×2; neighbours 4 O at 1.79–2.14 Å
Li ×2; neighbours 4 O at 1.78–2.01 Å
Li ×2; neighbours 4 O at 1.91–2.23 Å
Ti ×2; neighbours 6 O at 1.74–2.39 Å
Ti ×2; neighbours 6 O at 1.82–2.53 Å
Mn ×2; neighbours 6 O at 2.15–2.17 Å
Mn ×4; neighbours 6 O at 2.05–2.28 Å
Sb ×4; neighbours 6 O at 1.94–2.03 Å
Sb ×2; neighbours 6 O at 1.94–2.08 Å
O ×4; neighbours 1 Ti at 1.96 Å, 1 Li at 2.01 Å, 1 Sb at 2.08 Å, 1 Mn at 2.26 Å
O ×2; neighbours 2 Sb at 2.03 Å, 1 Li at 2.23 Å, 1 Ti at 2.39 Å
O ×2; neighbours 2 Sb at 2.01 Å, 1 Li at 2.10 Å, 1 Mn at 2.15 Å
O ×2; neighbours 1 Li at 1.78 Å, 2 Sb at 2.00 Å, 1 Mn at 2.15 Å
O ×2; neighbours 1 Li at 1.79 Å, 1 Sb at 1.94 Å, 2 Mn at 2.05 Å
O ×4; neighbours 1 Sb at 1.95 Å, 1 Li at 2.01 Å, 1 Ti at 2.14 Å, 1 Mn at 2.17 Å
O ×2; neighbours 2 Sb at 2.02 Å, 1 Li at 2.14 Å, 1 Ti at 2.53 Å
O ×2; neighbours 1 Ti at 1.74 Å, 1 Li at 1.99 Å, 2 Mn at 2.28 Å
O ×4; neighbours 1 Sb at 1.98 Å, 1 Li at 2.01 Å, 1 Ti at 2.11 Å, 1 Mn at 2.22 Å
O ×2; neighbours 1 Li at 1.91 Å, 1 Sb at 1.95 Å, 2 Mn at 2.09 Å
O ×4; neighbours 1 Sb at 1.94 Å, 1 Li at 1.99 Å, 1 Ti at 2.14 Å, 1 Mn at 2.15 Å
O ×2; neighbours 1 Ti at 1.82 Å, 1 Li at 1.97 Å, 2 Mn at 2.13 Å
Volume 315.2 Å³ per formula unit, formation energy -2.203 eV/atom

Li4Mn2V3Sb3O16
Space group Cm (No. 8), 56 atoms in the conventional cell
Cell: a = 10.491 Å, b = 6.038 Å, c = 9.830 Å, β = 90.08 °
Li ×2; neighbours 4 O at 1.92–2.33 Å
Li ×2; neighbours 4 O at 1.74–2.04 Å
Li ×2; neighbours 4 O at 1.81–1.91 Å
Li ×2; neighbours 4 O at 1.95–2.09 Å
Mn ×2; neighbours 6 O at 2.03–2.52 Å
Mn ×2; neighbours 6 O at 2.13–2.35 Å
V ×2; neighbours 6 O at 1.99–2.10 Å
V ×4; neighbours 6 O at 1.98–2.08 Å
Sb ×4; neighbours 6 O at 1.94–2.02 Å
Sb ×2; neighbours 6 O at 1.97–2.01 Å
O ×4; neighbours 1 Li at 1.91 Å, 1 Sb at 2.01 Å, 1 V at 2.03 Å, 1 Mn at 2.10 Å
O ×2; neighbours 2 Sb at 2.00 Å, 1 Li at 2.09 Å, 1 Mn at 2.52 Å
O ×2; neighbours 2 Sb at 2.02 Å, 1 V at 2.10 Å, 1 Li at 2.33 Å
O ×2; neighbours 1 Li at 1.81 Å, 2 Sb at 2.02 Å, 1 V at 2.08 Å
O ×2; neighbours 1 Li at 1.74 Å, 1 Sb at 1.97 Å, 2 V at 2.05 Å
O ×4; neighbours 1 Sb at 1.94 Å, 1 V at 1.99 Å, 1 Li at 2.03 Å, 1 Mn at 2.43 Å
O ×2; neighbours 2 Sb at 2.01 Å, 1 Li at 2.04 Å, 1 Mn at 2.35 Å
O ×2; neighbours 1 Li at 1.85 Å, 2 V at 1.99 Å, 1 Mn at 2.03 Å
O ×4; neighbours 1 Li at 1.96 Å, 1 Sb at 1.99 Å, 1 V at 2.04 Å, 1 Mn at 2.22 Å
O ×2; neighbours 1 Li at 1.95 Å, 1 Sb at 1.99 Å, 2 V at 2.08 Å
O ×4; neighbours 1 Li at 1.94 Å, 1 Sb at 1.96 Å, 1 V at 2.01 Å, 1 Mn at 2.23 Å
O ×2; neighbours 1 Li at 1.92 Å, 2 V at 1.98 Å, 1 Mn at 2.13 Å
Volume 311.3 Å³ per formula unit, formation energy -2.136 eV/atom

Li4Mn3V3Sb2O16
Space group P1 (No. 1), 28 atoms in the conventional cell
Cell: a = 5.883 Å, b = 5.943 Å, c = 9.608 Å, α = 91.02 °, β = 90.58 °, γ = 119.36 °
Li ×1; neighbours 4 O at 1.96–1.99 Å
Li ×1; neighbours 4 O at 1.83–2.01 Å
Li ×1; neighbours 4 O at 1.82–2.02 Å
Li ×1; neighbours 4 O at 1.95–2.05 Å
Mn ×1; neighbours 6 O at 2.05–2.18 Å
Mn ×1; neighbours 6 O at 1.89–2.27 Å
Mn ×1; neighbours 6 O at 2.06–2.23 Å
V ×1; neighbours 6 O at 1.94–2.09 Å, 1 V at 2.81 Å
V ×1; neighbours 6 O at 1.82–2.12 Å, 1 V at 2.81 Å
V ×1; neighbours 6 O at 1.84–2.10 Å
Sb ×1; neighbours 6 O at 1.96–2.07 Å
Sb ×1; neighbours 6 O at 1.96–2.04 Å
O ×1; neighbours 1 Sb at 1.96 Å, 1 Li at 1.99 Å, 1 V at 2.10 Å, 1 Mn at 2.20 Å
O ×1; neighbours 2 V at 1.97–2.07 Å, 1 Li at 2.05 Å, 1 Sb at 2.07 Å
O ×1; neighbours 2 V at 1.82–1.97 Å, 1 Li at 1.97 Å, 1 Mn at 2.11 Å
O ×1; neighbours 1 Li at 1.82 Å, 2 V at 1.86–1.94 Å, 1 Mn at 2.05 Å
O ×1; neighbours 1 Li at 1.83 Å, 1 V at 1.86 Å, 2 Mn at 1.89–2.06 Å
O ×1; neighbours 1 Sb at 1.96 Å, 1 Li at 1.96 Å, 1 V at 2.09 Å, 1 Mn at 2.12 Å
O ×1; neighbours 1 V at 1.95 Å, 1 Li at 1.95 Å, 1 Sb at 2.02 Å, 1 Mn at 2.17 Å
O ×1; neighbours 1 V at 1.92 Å, 1 Li at 1.95 Å, 1 Sb at 2.03 Å, 1 Mn at 2.18 Å
O ×1; neighbours 1 Sb at 2.00 Å, 1 Li at 2.01 Å, 2 V at 2.09–2.12 Å
O ×1; neighbours 2 Mn at 1.96–2.13 Å, 1 Sb at 1.97 Å, 1 Li at 2.02 Å
O ×1; neighbours 1 V at 1.92 Å, 1 Li at 1.99 Å, 1 Sb at 2.04 Å, 1 Mn at 2.27 Å
O ×1; neighbours 1 V at 1.93 Å, 1 Li at 1.97 Å, 1 Sb at 2.03 Å, 1 Mn at 2.23 Å
O ×1; neighbours 1 V at 1.84 Å, 2 Mn at 1.93–2.09 Å, 1 Li at 2.01 Å
O ×1; neighbours 1 Sb at 1.96 Å, 1 Li at 1.98 Å, 1 V at 2.06 Å, 1 Mn at 2.11 Å
O ×1; neighbours 2 Mn at 1.94–2.12 Å, 1 Li at 1.96 Å, 1 Sb at 2.03 Å
O ×1; neighbours 1 Sb at 1.96 Å, 1 Li at 2.00 Å, 1 V at 2.09 Å, 1 Mn at 2.11 Å
Volume 292.6 Å³ per formula unit, formation energy -2.210 eV/atom